Crystal structure (computed, machine-learned potential, ±0.05 eV per atom)

MgAg5
Space group P-62m (No. 189), 6 atoms in the conventional cell
Cell: a = 4.991 Å, c = 4.717 Å
Mg ×1 at 0.0000 0.0000 0.0000
Ag ×2 at 0.6667 0.3333 0.0000
Ag ×3 at 0.3332 0.0000 0.5000
Volume 101.7 Å³ per formula unit, formation energy -0.50 eV per formula unit
Same arrangement of atoms: ScHf5, MgIn5, MgGa5, Zr5Sn